Relaxed crystal structures (computed, from a machine-learned potential, ±0.05 eV per atom)

YNi3Ga2
Space group P-6m2 (No. 187), 18 atoms in the conventional cell
Cell: a = 8.975 Å, c = 3.872 Å
Y ×1 at 0.0000 0.0000 0.0000; neighbours 12 Ni at 3.00–3.17 Å, 6 Ga at 3.14 Å, 2 Y at 3.87 Å
Y ×1 at 0.3333 0.6667 0.0000; neighbours 12 Ga at 3.02–3.33 Å, 6 Ni at 3.20 Å, 2 Y at 3.87 Å
Y ×1 at 0.6667 0.3333 0.5000; neighbours 3 Ga at 2.87 Å, 15 Ni at 2.89–3.27 Å, 2 Y at 3.87 Å
Ga ×3 at 0.0354 0.5177 0.5000; neighbours 6 Ni at 2.42–2.88 Å, 2 Ga at 2.54 Å, 3 Y at 2.87–3.02 Å
Ga ×3 at 0.6827 0.8413 0.5000; neighbours 6 Ni at 2.39–2.68 Å, 2 Ga at 2.54 Å, 4 Y at 3.14–3.33 Å
Ni ×6 at 0.6691 0.0410 0.0000; neighbours 4 Ni at 2.41–2.67 Å, 4 Ga at 2.42–2.68 Å, 4 Y at 3.17–3.27 Å
Ni ×3 at 0.2952 0.1476 0.5000; neighbours 4 Ga at 2.39–2.88 Å, 4 Ni at 2.41 Å, 3 Y at 2.89–3.00 Å
Volume 90.1 Å³ per formula unit, formation energy -2.84 eV per formula unit

TiRh2Cu
Space group Fm-3m (No. 225), 16 atoms in the conventional cell
Cell: a = 5.994 Å
Ti ×4 at 0.0000 0.0000 0.0000; neighbours 8 Rh at 2.60 Å, 6 Cu at 3.00 Å
Cu ×4 at 0.5000 0.0000 0.0000; neighbours 8 Rh at 2.60 Å, 6 Ti at 3.00 Å
Rh ×8 at 0.2500 0.7500 0.7500; neighbours 4 Cu at 2.60 Å, 4 Ti at 2.60 Å, 6 Rh at 3.00 Å
Volume 53.8 Å³ per formula unit, formation energy -2.10 eV per formula unit
Same arrangement of atoms: TaOs2Zn, Ru2AlGa, Zr2IrAu, Tm2RuPt

HoZn
Space group Pm-3m (No. 221), 2 atoms in the conventional cell
Cell: a = 3.520 Å
Ho ×1 at 0.5000 0.5000 0.5000; neighbours 8 Zn at 3.05 Å, 6 Ho at 3.52 Å
Zn ×1 at 0.0000 0.0000 0.0000; neighbours 8 Ho at 3.05 Å
Volume 43.6 Å³ per formula unit, formation energy -0.76 eV per formula unit
Same arrangement of atoms: LaHg, TiZn, CaMg, PrIn